# Mixtures of solids and their lowest-energy products at 0 K (calculated, from a machine-learned potential)

DyN + YN: no products of lower energy found
AgCl + ThCl4: no products of lower energy found

---

Sb2Te3 + 2 Sm -> Sb + SmTe2 + SmSbTe
Formation energies (eV): Sb2Te3 -0.58; Sm 0.00; Sb 0.00; SmTe2 -4.36; SmSbTe -4.10.
ΔE = 1×(0.00) + 1×(-4.36) + 1×(-4.10) − 1×(-0.58) − 2×(0.00) = -7.88 ± 0.3 eV

EuF2 + PdF4 -> EuF3 + PdF3
Formation energies (eV): EuF2 -12.49; PdF4 -5.67; EuF3 -16.67; PdF3 -5.03.
ΔE = 1×(-16.67) + 1×(-5.03) − 1×(-12.49) − 1×(-5.67) = -3.54 ± 0.06 eV

YF3 + Xe: no products of lower energy found

4 CoO + 2 UO3 -> Co3O4 + CoU2O6
Formation energies (eV): CoO -2.41; UO3 -12.88; Co3O4 -9.61; CoU2O6 -27.10.
ΔE = 1×(-9.61) + 1×(-27.10) − 4×(-2.41) − 2×(-12.88) = -1.31 ± 0.3 eV

CoF2 + 2 K -> Co + 2 KF
Formation energies (eV): CoF2 -6.98; K 0.00; Co 0.00; KF -5.89.
ΔE = 1×(0.00) + 2×(-5.89) − 1×(-6.98) − 2×(0.00) = -4.80 ± 0.1 eV

3 MoO2 + 4 Nd -> 3 Mo + 2 Nd2O3
Formation energies (eV): MoO2 -6.09; Nd 0.00; Mo 0.00; Nd2O3 -18.72.
ΔE = 3×(0.00) + 2×(-18.72) − 3×(-6.09) − 4×(0.00) = -19.17 ± 0.3 eV

CCl4 + BCl3: no products of lower energy found

Ho2O3 + PuO2: no products of lower energy found